Crystal structure (calculated, ±0.7 kcal/mol per atom)

La2Hf2O7
Space group Fd-3m (No. 227), 88 atoms in the conventional cell, origin choice 2
Cell: a = 10.601 Å
La ×16 at 0.7500 0.7500 0.5000
Hf ×16 at 0.5000 0.0000 0.5000
O ×48 at 0.8750 0.8750 0.6359
O ×8 at 0.6250 0.1250 0.6250
Volume 148.9 Å³ per formula unit, formation energy -868 kcal/mol
Same arrangement of atoms: Sm2Mo2O7, Pb2Lu2O7